# Crystal structure (calculated, ±0.7 kcal/mol per atom)

### CsSr2Nb3O10
Space group P4/mmm (No. 123), 16 atoms in the conventional cell
Cell: a = 3.931 Å, c = 15.193 Å
Cs ×1 at 0.0000 0.0000 0.5000; neighbours 8 O at 3.18 Å
Sr ×2 at 0.0000 0.0000 0.8557; neighbours 12 O at 2.60–2.94 Å
Nb ×2 at 0.5000 0.5000 0.7170; neighbours 6 O at 1.76–2.36 Å
Nb ×1 at 0.5000 0.5000 0.0000; neighbours 6 O at 1.94–1.97 Å
O ×2 at 0.5000 0.5000 0.6014; neighbours 1 Nb at 1.76 Å, 4 Cs at 3.18 Å
O ×4 at 0.0000 0.5000 0.7436; neighbours 2 Nb at 2.01 Å, 2 Sr at 2.60 Å
O ×2 at 0.5000 0.0000 0.0000; neighbours 2 Nb at 1.97 Å, 4 Sr at 2.94 Å
O ×2 at 0.5000 0.5000 0.1274; neighbours 2 Nb at 1.94–2.36 Å, 4 Sr at 2.79 Å
Volume 234.8 Å³ per formula unit, formation energy −1135 kcal/mol